## Relaxed crystal structures (computed, machine-learned potential, ±0.7 kcal/mol per atom)

### CsPr3CI6
Space group P-1 (No. 2), 22 atoms in the conventional cell
Cell: a = 9.389 Å, b = 9.443 Å, c = 9.970 Å, α = 70.90 °, β = 84.87 °, γ = 89.41 °
Cs ×2 at 0.5334 0.6294 0.6694; neighbours 11 I at 3.88–4.37 Å
Pr ×2 at 0.0821 0.2539 0.9928; neighbours 2 C at 2.60 Å, 5 I at 3.14–3.39 Å
Pr ×2 at 0.0227 0.1091 0.6791; neighbours 1 C at 2.30 Å, 5 I at 3.14–3.32 Å
Pr ×2 at 0.2547 0.9178 0.9957; neighbours 2 C at 2.60 Å, 5 I at 3.16–3.33 Å
C ×2 at 0.9950 0.9749 0.0758; neighbours 1 C at 1.42 Å, 5 Pr at 2.30–2.61 Å
I ×2 at 0.9197 0.7902 0.6737; neighbours 3 Pr at 3.19–3.32 Å, 1 Cs at 3.96 Å
I ×2 at 0.5877 0.7922 0.9933; neighbours 3 Pr at 3.14–3.33 Å, 2 Cs at 4.08–4.37 Å
I ×2 at 0.7871 0.4149 0.0027; neighbours 3 Pr at 3.16–3.39 Å, 2 Cs at 4.16–4.21 Å
I ×2 at 0.7082 0.2275 0.6729; neighbours 2 Pr at 3.15–3.19 Å, 2 Cs at 4.11 Å
I ×2 at 0.3380 0.9951 0.6624; neighbours 2 Pr at 3.15–3.19 Å, 2 Cs at 3.88–4.08 Å
I ×2 at 0.1594 0.4169 0.6621; neighbours 2 Pr at 3.14–3.17 Å, 2 Cs at 4.08–4.32 Å
Volume 415.9 Å³ per formula unit, formation energy -388 kcal/mol

---

### NaMgAlS3O12
Space group R3c (No. 161), 108 atoms in the conventional cell
Cell: a = 8.357 Å, c = 21.397 Å
Na ×6 at 0.6667 0.3333 0.8309; neighbours 6 O at 2.41–2.43 Å
Mg ×6 at 0.6667 0.3333 0.6886; neighbours 6 O at 1.95–2.02 Å
Al ×6 at 0.6667 0.3333 0.9804; neighbours 6 O at 1.89–1.92 Å
S ×18 at 0.6181 0.6545 0.9171; neighbours 4 O at 1.44–1.48 Å
O ×18 at 0.5354 0.6775 0.9728; neighbours 1 S at 1.44 Å, 1 Mg at 1.95 Å
O ×18 at 0.7944 0.9701 0.6937; neighbours 1 S at 1.48 Å, 1 Al at 1.89 Å
O ×18 at 0.6704 0.1427 0.7456; neighbours 1 S at 1.45 Å, 1 Mg at 2.02 Å, 1 Na at 2.43 Å
O ×18 at 0.6237 0.4803 0.9208; neighbours 1 S at 1.48 Å, 1 Al at 1.92 Å, 1 Na at 2.41 Å
Volume 215.7 Å³ per formula unit, formation energy -902 kcal/mol

---

### Pt3F
Space group Fm-3m (No. 225), 16 atoms in the conventional cell
Cell: a = 6.068 Å
Pt ×8 at 0.2500 0.2500 0.7500; neighbours 10 Pt at 2.63–3.03 Å
Pt ×4 at 0.0000 0.0000 0.0000; neighbours 8 Pt at 2.63 Å
F ×4 at 0.5000 0.0000 0.0000
Volume 55.9 Å³ per formula unit, formation energy 24 kcal/mol